## Relaxed crystal structures (calculated, machine-learned potential, ±1.2 kcal/mol per atom)

EuCuAs
Space group P6_3/mmc (No. 194), 6 atoms in the conventional cell
Cell: a = 4.229 Å, c = 8.247 Å
Eu ×2 at 0.0000 0.0000 0.5000; neighbours 6 As at 3.20 Å, 6 Cu at 3.20 Å, 8 Eu at 4.12–4.23 Å
Cu ×2 at 0.6667 0.3333 0.2500; neighbours 3 As at 2.44 Å, 6 Eu at 3.20 Å
As ×2 at 0.3333 0.6667 0.2500; neighbours 3 Cu at 2.44 Å, 6 Eu at 3.20 Å
Volume 63.9 Å³ per formula unit, formation energy -68 kcal/mol

---

CuH6C3N3SBr3
Space group P2_1/c (No. 14), 68 atoms in the conventional cell
Cell: a = 4.775 Å, b = 16.821 Å, c = 12.592 Å, β = 106.05 °
Cu ×4 at 0.1256 0.9081 0.4577; neighbours 4 Br at 2.38–2.44 Å
H ×4 at 0.4608 0.1917 0.2746; neighbours 1 N at 1.04 Å
H ×4 at 0.5220 0.2462 0.1707; neighbours 1 N at 1.03 Å
H ×4 at 0.6779 0.1577 0.2005; neighbours 1 N at 1.03 Å
H ×4 at 0.5318 0.0153 0.8975; neighbours 1 C at 1.09 Å
H ×4 at 0.8024 0.0313 0.8263; neighbours 1 C at 1.09 Å
H ×4 at 0.5467 0.1059 0.8277; neighbours 1 C at 1.09 Å
C ×4 at 0.8741 0.0917 0.9802; neighbours 1 N at 1.31 Å, 1 C at 1.48 Å, 1 S at 1.72 Å
C ×4 at 0.2386 0.1518 0.1215; neighbours 2 N at 1.29–1.44 Å, 1 S at 1.71 Å
C ×4 at 0.6776 0.0588 0.8769; neighbours 3 H at 1.09 Å, 1 C at 1.48 Å
S ×4 at 0.1841 0.1443 0.9822; neighbours 2 C at 1.71 Å
Br ×4 at 0.5085 0.8168 0.5413; neighbours 1 Cu at 2.40 Å
Br ×4 at 0.7537 0.0079 0.3806; neighbours 2 Cu at 2.41–2.44 Å
Br ×4 at 0.9857 0.8301 0.2938; neighbours 1 Cu at 2.38 Å
N ×4 at 0.8294 0.0840 0.0777; neighbours 1 C at 1.31 Å, 1 N at 1.37 Å
N ×4 at 0.0414 0.1194 0.1602; neighbours 1 C at 1.29 Å, 1 N at 1.37 Å
N ×4 at 0.4890 0.1893 0.1954; neighbours 3 H at 1.03 Å, 1 C at 1.44 Å
Volume 243.0 Å³ per formula unit, formation energy -46 kcal/mol

---

YLu3
Space group P6_3/mmc (No. 194), 8 atoms in the conventional cell
Cell: a = 7.094 Å, c = 5.535 Å
Y ×2 at 0.3333 0.6667 0.7500; neighbours 12 Lu at 3.45–3.55 Å
Lu ×6 at 0.1655 0.3310 0.2500; neighbours 8 Lu at 3.43–3.57 Å, 4 Y at 3.45–3.55 Å
Volume 120.6 Å³ per formula unit, formation energy 0 kcal/mol

---

TlBiSe2
Space group P4/mmm (No. 123), 28 atoms in the conventional cell
Cell: a = 4.289 Å, c = 42.075 Å
Tl ×2 at 0.5000 0.5000 0.7924; neighbours 6 Se at 2.91–3.29 Å
Tl ×2 at 0.0000 0.0000 0.8623; neighbours 6 Se at 2.89–3.32 Å
Tl ×2 at 0.5000 0.5000 0.9311; neighbours 6 Se at 2.90–3.03 Å
Tl ×1 at 0.0000 0.0000 0.0000; neighbours 6 Se at 2.91–3.03 Å
Bi ×2 at 0.0000 0.0000 0.2797; neighbours 6 Se at 2.66–3.28 Å
Bi ×2 at 0.5000 0.5000 0.3548; neighbours 6 Se at 2.90–3.11 Å
Bi ×2 at 0.0000 0.0000 0.4275; neighbours 6 Se at 2.94–3.05 Å
Bi ×1 at 0.5000 0.5000 0.5000; neighbours 6 Se at 3.00–3.03 Å
Se ×2 at 0.0000 0.0000 0.3577; neighbours 6 Bi at 2.94–3.28 Å
Se ×2 at 0.5000 0.5000 0.4287; neighbours 6 Bi at 3.00–3.11 Å
Se ×1 at 0.0000 0.0000 0.5000; neighbours 6 Bi at 3.03–3.05 Å
Se ×2 at 0.5000 0.5000 0.7142; neighbours 5 Bi at 2.90–3.04 Å, 1 Tl at 3.29 Å
Se ×2 at 0.0000 0.0000 0.7834; neighbours 1 Bi at 2.66 Å, 5 Tl at 3.06–3.32 Å
Se ×2 at 0.5000 0.5000 0.8615; neighbours 6 Tl at 2.91–3.03 Å
Se ×2 at 0.0000 0.0000 0.9309; neighbours 6 Tl at 2.89–3.03 Å
Se ×1 at 0.5000 0.5000 0.0000; neighbours 6 Tl at 2.90–3.03 Å
Volume 110.6 Å³ per formula unit, formation energy -22 kcal/mol

---

Li5NiCr3O8
Space group P6_3mc (No. 186), 34 atoms in the conventional cell
Cell: a = 5.819 Å, c = 9.642 Å
Li ×2 at 0.0000 0.0000 0.5136; neighbours 4 O at 1.81 Å
Li ×6 at 0.1961 0.8039 0.9410; neighbours 6 O at 1.92–2.36 Å
Li ×2 at 0.3333 0.6667 0.7193; neighbours 6 O at 2.07–2.10 Å
Cr ×6 at 0.1687 0.8313 0.2138; neighbours 6 O at 1.99–2.01 Å
Ni ×2 at 0.3333 0.6667 0.4722; neighbours 6 O at 2.10 Å
O ×2 at 0.0000 0.0000 0.3247; neighbours 4 Li at 1.82–2.27 Å, 3 Cr at 2.01 Å
O ×6 at 0.1613 0.8387 0.5968; neighbours 4 Li at 1.81–2.36 Å, 2 Cr at 2.01 Å, 1 Ni at 2.11 Å
O ×6 at 0.4921 0.9842 0.3320; neighbours 3 Li at 1.92–2.07 Å, 2 Cr at 1.99 Å, 1 Ni at 2.10 Å
O ×2 at 0.3333 0.6667 0.0974; neighbours 3 Cr at 2.00 Å, 3 Li at 2.05 Å
Volume 141.4 Å³ per formula unit, formation energy -848 kcal/mol

---

Li2VF6
Space group P1 (No. 1), 54 atoms in the conventional cell
Cell: a = 8.268 Å, b = 8.333 Å, c = 9.826 Å, α = 84.94 °, β = 83.92 °, γ = 62.02 °
Li ×1 at 0.1349 0.5275 0.5344; neighbours 6 F at 1.91–2.10 Å
Li ×1 at 0.5205 0.1133 0.0446; neighbours 5 F at 1.86–2.06 Å
Li ×1 at 0.3340 0.6548 0.0111; neighbours 6 F at 1.93–2.30 Å
Li ×1 at 0.3758 0.6522 0.5019; neighbours 6 F at 1.90–2.22 Å
Li ×1 at 0.2877 0.9992 0.2152; neighbours 5 F at 1.88–2.11 Å
Li ×1 at 0.6938 0.0034 0.7741; neighbours 6 F at 1.91–2.11 Å
Li ×1 at 0.7884 0.2001 0.2597; neighbours 6 F at 1.91–2.24 Å
Li ×1 at 0.6755 0.3642 0.9752; neighbours 5 F at 1.89–2.16 Å
Li ×1 at 0.8520 0.4585 0.4615; neighbours 6 F at 1.91–2.23 Å
Li ×1 at 0.6355 0.9575 0.4428; neighbours 4 F at 1.85–1.89 Å
Li ×1 at 0.0143 0.2799 0.7213; neighbours 5 F at 1.88–2.30 Å
Li ×1 at 0.9655 0.6289 0.9473; neighbours 4 F at 1.81–1.84 Å
V ×1 at 0.0123 0.9934 0.5046; neighbours 6 F at 1.76–1.92 Å
V ×1 at 0.3219 0.3440 0.2807; neighbours 6 F at 1.76–1.91 Å
V ×1 at 0.9930 0.9991 0.0041; neighbours 6 F at 1.76–1.91 Å
V ×1 at 0.3508 0.3452 0.7752; neighbours 6 F at 1.75–1.90 Å
V ×1 at 0.6553 0.6608 0.2151; neighbours 6 F at 1.76–1.88 Å
V ×1 at 0.6687 0.6696 0.7203; neighbours 6 F at 1.72–1.89 Å
F ×1 at 0.0715 0.0655 0.3339; neighbours 1 V at 1.83 Å, 2 Li at 1.90–2.24 Å
F ×1 at 0.0645 0.0820 0.8492; neighbours 1 V at 1.78 Å, 1 Li at 1.89 Å
F ×1 at 0.0959 0.4209 0.3783; neighbours 1 V at 1.85 Å, 2 Li at 1.96–1.98 Å
F ×1 at 0.1344 0.4159 0.8767; neighbours 1 Li at 1.81 Å, 1 V at 1.81 Å
F ×1 at 0.2704 0.2288 0.1490; neighbours 1 V at 1.87 Å, 2 Li at 1.91–2.03 Å
F ×1 at 0.2405 0.2810 0.6508; neighbours 1 V at 1.85 Å, 2 Li at 1.93–2.10 Å
F ×1 at 0.0865 0.7608 0.4524; neighbours 1 V at 1.84 Å, 2 Li at 1.91–2.22 Å
F ×1 at 0.4117 0.1235 0.3717; neighbours 1 V at 1.82 Å, 1 Li at 1.88 Å
F ×1 at 0.2506 0.5441 0.1765; neighbours 1 V at 1.76 Å, 1 Li at 2.02 Å
F ×1 at 0.0864 0.7651 0.9405; neighbours 2 Li at 1.82–1.98 Å, 1 V at 1.87 Å
F ×1 at 0.4437 0.1170 0.8694; neighbours 1 V at 1.88 Å, 2 Li at 1.89–1.99 Å
F ×1 at 0.2695 0.5640 0.6753; neighbours 1 V at 1.85 Å, 2 Li at 1.99–2.07 Å
F ×1 at 0.3843 0.4378 0.4180; neighbours 1 V at 1.85 Å, 2 Li at 2.00–2.08 Å
F ×1 at 0.2211 0.9111 0.0722; neighbours 1 V at 1.85 Å, 2 Li at 1.88–2.01 Å
F ×1 at 0.5585 0.2537 0.1840; neighbours 1 V at 1.91 Å, 2 Li at 1.95–2.02 Å
F ×1 at 0.4339 0.4258 0.9153; neighbours 1 V at 1.90 Å, 2 Li at 1.96 Å
F ×1 at 0.2432 0.9114 0.5516; neighbours 1 V at 1.80 Å, 1 Li at 1.99 Å
F ×1 at 0.5666 0.2564 0.6844; neighbours 1 V at 1.75 Å, 1 Li at 2.03 Å
F ×1 at 0.4330 0.7381 0.3087; neighbours 1 V at 1.81 Å, 2 Li at 2.06–2.11 Å
F ×1 at 0.7792 0.0748 0.4299; neighbours 2 Li at 1.85–1.91 Å, 1 V at 1.92 Å
F ×1 at 0.5710 0.5797 0.0783; neighbours 1 V at 1.88 Å, 2 Li at 1.92 Å
F ×1 at 0.4624 0.7339 0.8143; neighbours 1 V at 1.72 Å, 1 Li at 2.30 Å
F ×1 at 0.7577 0.0846 0.9341; neighbours 1 V at 1.91 Å, 3 Li at 1.98–2.16 Å
F ×1 at 0.6020 0.5863 0.5778; neighbours 1 V at 1.86 Å, 2 Li at 1.90–2.09 Å
F ×1 at 0.7402 0.4358 0.3095; neighbours 1 V at 1.86 Å, 2 Li at 1.91 Å
F ×1 at 0.5554 0.8942 0.1333; neighbours 2 Li at 1.86–2.06 Å, 1 V at 1.86 Å
F ×1 at 0.8936 0.2298 0.0751; neighbours 1 V at 1.87 Å, 2 Li at 1.94–1.97 Å
F ×1 at 0.7713 0.4388 0.8126; neighbours 1 V at 1.89 Å, 2 Li at 1.89–1.98 Å
F ×1 at 0.6148 0.8884 0.6272; neighbours 1 V at 1.84 Å, 2 Li at 1.87–2.11 Å
F ×1 at 0.9430 0.2297 0.5611; neighbours 2 Li at 1.88–1.91 Å, 1 V at 1.89 Å
F ×1 at 0.7325 0.7339 0.3565; neighbours 1 V at 1.85 Å, 2 Li at 1.89–2.23 Å
F ×1 at 0.7676 0.7530 0.8432; neighbours 2 Li at 1.84–1.96 Å, 1 V at 1.87 Å
F ×1 at 0.8654 0.5981 0.1176; neighbours 1 V at 1.76 Å, 1 Li at 1.84 Å
F ×1 at 0.8999 0.5685 0.6214; neighbours 1 V at 1.88 Å, 3 Li at 1.92–2.30 Å
F ×1 at 0.9019 0.9357 0.1565; neighbours 1 V at 1.76 Å, 1 Li at 2.24 Å
F ×1 at 0.9154 0.9495 0.6629; neighbours 1 V at 1.76 Å, 1 Li at 1.91 Å
Volume 99.0 Å³ per formula unit, formation energy -636 kcal/mol

---

HoH8C2O8F
Space group P-1 (No. 2), 40 atoms in the conventional cell
Cell: a = 8.221 Å, b = 8.225 Å, c = 8.254 Å, α = 60.93 °, β = 85.63 °, γ = 62.39 °
Ho ×2 at 0.9333 0.2495 0.0639; neighbours 2 F at 2.18 Å, 6 O at 2.34–2.40 Å
H ×2 at 0.3519 0.0694 0.1354; neighbours 1 O at 0.98 Å
H ×2 at 0.8206 0.4914 0.6244; neighbours 1 O at 0.98 Å
H ×2 at 0.8669 0.6182 0.6905; neighbours 1 O at 0.98 Å
H ×2 at 0.3048 0.9478 0.0627; neighbours 1 O at 0.97 Å
H ×2 at 0.6260 0.0264 0.2989; neighbours 1 O at 0.97 Å
H ×2 at 0.7097 0.5454 0.3004; neighbours 1 O at 0.97 Å
H ×2 at 0.6054 0.8408 0.3284; neighbours 1 O at 0.97 Å
H ×2 at 0.8664 0.5846 0.3286; neighbours 1 O at 0.97 Å
C ×2 at 0.4926 0.4478 0.9463; neighbours 2 O at 1.25 Å, 1 C at 1.55 Å
C ×2 at 0.0583 0.0492 0.5051; neighbours 2 O at 1.25 Å, 1 C at 1.54 Å
O ×2 at 0.6425 0.3099 0.9403; neighbours 1 C at 1.25 Å, 1 Ho at 2.40 Å
O ×2 at 0.0741 0.1783 0.3502; neighbours 1 C at 1.25 Å, 1 Ho at 2.39 Å
O ×2 at 0.8739 0.0078 0.3337; neighbours 1 C at 1.25 Å, 1 Ho at 2.36 Å
O ×2 at 0.6695 0.4884 0.1253; neighbours 1 C at 1.25 Å, 1 Ho at 2.38 Å
O ×2 at 0.8826 0.4780 0.7298; neighbours 2 H at 0.98 Å, 1 Ho at 2.39 Å
O ×2 at 0.2533 0.0787 0.0657; neighbours 2 H at 0.97 Å, 1 Ho at 2.34 Å
O ×2 at 0.5315 0.9896 0.2939; neighbours 2 H at 0.97 Å
O ×2 at 0.7606 0.5722 0.3820; neighbours 2 H at 0.97 Å
F ×1 at 0.0000 0.5000 0.0000; neighbours 2 Ho at 2.18 Å
F ×1 at 0.0000 0.0000 0.0000; neighbours 2 Ho at 2.18 Å
Volume 212.1 Å³ per formula unit, formation energy -751 kcal/mol

---

Ba5Ru2ClO9
Space group Cmc2_1 (No. 36), 68 atoms in the conventional cell
Cell: a = 5.968 Å, b = 10.431 Å, c = 18.141 Å
Ba ×4 at 0.0000 0.3419 0.0162; neighbours 6 O at 2.54–3.01 Å, 3 Cl at 3.24–3.61 Å
Ba ×4 at 0.5000 0.1677 0.7459; neighbours 12 O at 2.95–3.18 Å
Ba ×4 at 0.0000 0.0053 0.3435; neighbours 9 O at 2.60–3.28 Å, 1 Cl at 2.80 Å
Ba ×4 at 0.0000 0.0044 0.6487; neighbours 9 O at 2.60–3.24 Å, 1 Cl at 2.80 Å
Ba ×4 at 0.5000 0.1724 0.9761; neighbours 6 O at 2.54–2.98 Å, 3 Cl at 3.34–3.79 Å
Ru ×4 at 0.0000 0.3275 0.6703; neighbours 6 O at 1.91–2.07 Å
Ru ×4 at 0.0000 0.3388 0.8220; neighbours 6 O at 1.91–2.08 Å
Cl ×4 at 0.0000 0.0338 0.9961; neighbours 8 Ba at 2.80–3.79 Å
O ×8 at 0.2355 0.2711 0.8820; neighbours 1 Ru at 1.91 Å, 5 Ba at 2.54–3.28 Å
O ×4 at 0.0000 0.4981 0.8763; neighbours 1 Ru at 1.93 Å, 5 Ba at 2.57–3.04 Å
O ×4 at 0.5000 0.3157 0.2497; neighbours 2 Ru at 2.07 Å, 4 Ba at 2.61–2.99 Å
O ×8 at 0.2249 0.4068 0.7444; neighbours 2 Ru at 2.07 Å, 4 Ba at 2.60–3.03 Å
O ×8 at 0.7712 0.2423 0.6136; neighbours 1 Ru at 1.93 Å, 5 Ba at 2.55–3.24 Å
O ×4 at 0.0000 0.4765 0.6092; neighbours 1 Ru at 1.91 Å, 5 Ba at 2.54–3.18 Å
Volume 282.4 Å³ per formula unit, formation energy -916 kcal/mol